## Relaxed crystal structure (computed, machine-learned potential, ±0.03 eV/atom)

### Ag5Ba2YS6
Space group C2/m (No. 12), 28 atoms in the conventional cell
Cell: a = 13.805 Å, b = 4.143 Å, c = 11.134 Å, β = 95.00 °
Ba ×4 at 0.7459 0.0000 0.7965
Y ×2 at 0.5000 0.0000 0.0000
Ag ×4 at 0.9808 0.0000 0.2470
Ag ×4 at 0.6475 0.0000 0.4586
Ag ×2 at 0.0000 0.0000 0.5000
S ×4 at 0.8733 0.0000 0.0462
S ×4 at 0.8414 0.0000 0.3981
S ×4 at 0.5880 0.0000 0.2326
Volume 317.2 Å³ per formula unit, formation energy -1.250 eV/atom